Polymorphs of Co2Al2O7 (computed, machine-learned potential, ±7 kJ/mol)

A) R-3, 95.3 Å³ per formula unit, energy above the lowest 3.0 kJ/mol
   Al: 6 to 8 O at 1.97–2.21 Å
   Co: 6 O at 1.78–1.96 Å
   O: 1 to 4 Al at 1.97–2.21 Å, 0 to 2 Co at 1.78–1.96 Å

B) Cc, 96.9 Å³ per formula unit, energy above the lowest 0.0 kJ/mol
   Al: 6 O at 1.90–2.15 Å
   Co: 6 O at 1.76–1.90 Å
   O: 1 to 4 Al at 1.90–2.15 Å, 0 to 2 Co at 1.76–1.90 Å

---

Polymorphs of Co2AlGa (±0.6 kcal/mol)

1) P4/mmm, 46.5 Å³ per formula unit, energy above the lowest 0.1 kcal/mol
   Al: 8 Co at 2.47 Å, 4 Ga at 2.85 Å, 2 Al at 2.86 Å
   Ga: 8 Co at 2.47 Å, 4 Al at 2.85 Å, 2 Ga at 2.86 Å
   Co: 4 Ga at 2.47 Å, 4 Al at 2.47 Å, 6 Co at 2.85 Å

2) P4/mmm, 46.6 Å³ per formula unit, energy above the lowest 0.0 kcal/mol
   Al: 8 Co at 2.47 Å, 2 Ga at 2.85 Å, 4 Al at 2.86 Å
   Ga: 8 Co at 2.47 Å, 2 Al at 2.85 Å, 4 Ga at 2.86 Å
   Co: 4 Al at 2.47 Å, 4 Ga at 2.47 Å, 6 Co at 2.85 Å

3) Fm-3m, 46.5 Å³ per formula unit, energy above the lowest 0.3 kcal/mol
   Al: 8 Co at 2.47 Å, 6 Ga at 2.85 Å
   Ga: 8 Co at 2.47 Å, 6 Al at 2.85 Å
   Co: 4 Ga at 2.47 Å, 4 Al at 2.47 Å, 6 Co at 2.85 Å

---

Polymorphs of Co2AlO4 (±1.1 kcal/mol)

a) C2/c, 63.8 Å³ per formula unit, relative energy 64.8 kcal/mol
   Al: 6 O at 1.90–2.02 Å
   Co: 4 O at 1.85 Å, 2 Co at 2.51 Å
   Co: 4 O at 1.82–1.92 Å
   O: 2 Co at 1.86–1.92 Å, 2 Al at 1.90–2.02 Å
   O: 2 Co at 1.82–1.85 Å, 1 Al at 1.90 Å
b) Imma, 65.5 Å³ per formula unit, relative energy 0.0 kcal/mol
   Al: 6 O at 1.90 Å
   Co: 6 O at 1.92 Å
   Co: 4 O at 1.94 Å
   O: 2 Al at 1.90 Å, 2 Co at 1.92 Å
   O: 1 Al at 1.90 Å, 3 Co at 1.92–1.95 Å
c) Fd-3m, 68.3 Å³ per formula unit, relative energy 23.4 kcal/mol
   Al: 4 O at 1.79 Å
   Co: 6 O at 2.03 Å
   O: 1 Al at 1.79 Å, 3 Co at 2.03 Å

---

Polymorphs of Co2As (±1.9 kJ/mol)

a) P-62m, 36.2 Å³ per formula unit, relative energy 3.8 kJ/mol
   Co: 4 to 5 As at 2.26–2.53 Å, 8 to 10 Co at 2.65–3.15 Å
   As: 9 Co at 2.26–2.53 Å
b) P-62m, 36.2 Å³ per formula unit, relative energy 0.0 kJ/mol
   Co: 4 to 5 As at 2.23–2.60 Å, 8 to 10 Co at 2.53–3.24 Å
   As: 9 Co at 2.23–2.60 Å
c) P-6m2, 36.3 Å³ per formula unit, relative energy 64.4 kJ/mol
   Co: 8 Co at 2.64–2.75 Å, 3 to 6 As at 2.25–2.64 Å
   As: 9 Co at 2.25–2.64 Å, 2 As at 2.75 Å